# Relaxed crystal structures (computed, ±0.05 eV per atom)

In3Si
Space group Pm-3m (No. 221), 4 atoms in the conventional cell
Cell: a = 4.511 Å
In ×3 at 0.0000 0.5000 0.5000; neighbours 8 In at 3.19 Å
Si ×1 at 0.0000 0.0000 0.0000
Volume 91.8 Å³ per formula unit, formation energy 1.16 eV per formula unit

Ti4CrTe8
Space group C2/m (No. 12), 26 atoms in the conventional cell
Cell: a = 12.724 Å, b = 7.662 Å, c = 9.101 Å, β = 133.63 °
Ti ×4 at 0.7586 0.0000 0.5166; neighbours 6 Te at 2.74–2.80 Å, 1 Cr at 3.19 Å, 6 Ti at 3.63–4.00 Å
Ti ×4 at 0.0000 0.7738 0.0000; neighbours 6 Te at 2.71–2.82 Å, 5 Ti at 3.47–4.00 Å
Cr ×2 at 0.0000 0.5000 0.5000; neighbours 6 Te at 2.71–2.73 Å, 2 Ti at 3.19 Å
Te ×4 at 0.9610 0.5000 0.1653; neighbours 1 Cr at 2.73 Å, 3 Ti at 2.80–2.82 Å
Te ×4 at 0.9448 0.0000 0.1695; neighbours 3 Ti at 2.71–2.74 Å
Te ×8 at 0.7034 0.7459 0.6716; neighbours 1 Cr at 2.71 Å, 3 Ti at 2.76–2.80 Å
Volume 321.1 Å³ per formula unit, formation energy −9.79 eV per formula unit

SmNiSb
Space group P6_3/mmc (No. 194), 6 atoms in the conventional cell
Cell: a = 4.336 Å, c = 7.926 Å
Sm ×2 at 0.0000 0.0000 0.0000; neighbours 6 Ni at 3.19 Å, 6 Sb at 3.19 Å, 8 Sm at 3.96–4.34 Å
Ni ×2 at 0.3333 0.6667 0.2500; neighbours 3 Sb at 2.50 Å, 6 Sm at 3.19 Å
Sb ×2 at 0.3333 0.6667 0.7500; neighbours 3 Ni at 2.50 Å, 6 Sm at 3.19 Å
Volume 64.5 Å³ per formula unit, formation energy −2.97 eV per formula unit

K2Re3Se6
Space group C2/c (No. 15), 88 atoms in the conventional cell
Cell: a = 17.096 Å, b = 10.016 Å, c = 12.251 Å, β = 91.61 °
K ×4 at 0.5000 0.1054 0.7500; neighbours 10 Se at 3.23–4.18 Å
K ×4 at 0.5000 0.7191 0.7500; neighbours 8 Se at 3.21–3.51 Å
K ×8 at 0.3865 0.7377 0.4817; neighbours 9 Se at 3.17–4.02 Å
Re ×8 at 0.1586 0.8453 0.9724; neighbours 5 Se at 2.51–2.59 Å, 4 Re at 2.63 Å
Re ×8 at 0.2925 0.8203 0.8729; neighbours 5 Se at 2.50–2.61 Å, 4 Re at 2.64–2.66 Å
Re ×8 at 0.7091 0.1064 0.9189; neighbours 5 Se at 2.50–2.62 Å, 4 Re at 2.63–2.66 Å
Se ×8 at 0.1615 0.9134 0.1695; neighbours 3 Re at 2.50–2.53 Å, 2 K at 3.24–3.82 Å
Se ×8 at 0.7567 0.0449 0.5725; neighbours 3 Re at 2.50–2.54 Å, 2 K at 3.17–3.33 Å
Se ×8 at 0.3354 0.7268 0.2239; neighbours 3 Re at 2.50–2.52 Å, 2 K at 3.26–3.29 Å
Se ×8 at 0.4186 0.8643 0.9818; neighbours 3 Re at 2.54 Å, 5 K at 3.51–4.02 Å
Se ×8 at 0.5300 0.5335 0.4163; neighbours 1 Se at 2.41 Å, 1 Re at 2.59 Å, 4 K at 3.28–4.18 Å
Se ×8 at 0.3536 0.9101 0.6941; neighbours 2 Re at 2.61 Å, 3 K at 3.19–3.23 Å
Volume 262.1 Å³ per formula unit, formation energy −8.32 eV per formula unit

Li2HgSb
Space group Pmm2 (No. 25), 4 atoms in the conventional cell
Cell: a = 3.142 Å, b = 4.806 Å, c = 5.031 Å
Li ×1 at 0.0000 0.0000 0.1885; neighbours 4 Hg at 2.88–3.05 Å, 4 Sb at 2.93 Å, 4 Li at 3.08–3.14 Å
Li ×1 at 0.0000 0.5000 0.5713; neighbours 4 Hg at 2.91 Å, 4 Sb at 2.96 Å, 4 Li at 3.08–3.14 Å
Hg ×1 at 0.5000 0.0000 0.6687; neighbours 8 Li at 2.88–3.05 Å, 2 Hg at 3.14 Å, 2 Sb at 3.14 Å
Sb ×1 at 0.5000 0.5000 0.0715; neighbours 8 Li at 2.93–2.97 Å, 2 Sb at 3.14 Å, 2 Hg at 3.14 Å
Volume 76.0 Å³ per formula unit, formation energy −1.82 eV per formula unit

Li2CoSiO4
Space group P2_1/c (No. 14), 32 atoms in the conventional cell
Cell: a = 6.263 Å, b = 5.010 Å, c = 10.638 Å, β = 90.74 °
Li ×4 at 0.4958 0.6890 0.8320; neighbours 4 O at 1.91–1.98 Å
Li ×4 at 0.2744 0.7978 0.5754; neighbours 4 O at 1.90–2.13 Å
Co ×4 at 0.9993 0.6921 0.8400; neighbours 4 O at 1.93–2.03 Å
Si ×4 at 0.2563 0.1895 0.9118; neighbours 4 O at 1.60–1.67 Å
O ×4 at 0.4591 0.2992 0.8380; neighbours 1 Si at 1.60 Å, 3 Li at 1.90–1.97 Å
O ×4 at 0.2507 0.8629 0.9116; neighbours 1 Si at 1.64 Å, 2 Li at 1.92–1.97 Å, 1 Co at 1.94 Å
O ×4 at 0.2508 0.1983 0.5553; neighbours 1 Si at 1.63 Å, 1 Co at 1.93 Å, 2 Li at 1.98–2.02 Å
O ×4 at 0.0309 0.2895 0.8397; neighbours 1 Si at 1.67 Å, 2 Co at 1.98–2.03 Å, 1 Li at 2.13 Å
Volume 83.4 Å³ per formula unit, formation energy −19.69 eV per formula unit